## Relaxed crystal structures (computed, machine-learned potential, ±5 kJ/mol per atom)

NdCo3Ga9
Space group C2/m (No. 12), 52 atoms in the conventional cell
Cell: a = 20.830 Å, b = 4.006 Å, c = 12.202 Å, β = 125.10 °
Nd ×4 at 0.0502 0.0000 0.7930
Ga ×4 at 0.8017 0.5000 0.0434
Ga ×4 at 0.2827 0.0000 0.7022
Ga ×4 at 0.2765 0.5000 0.8564
Ga ×2 at 0.0000 0.0000 0.5000
Ga ×2 at 0.5000 0.5000 0.0000
Ga ×4 at 0.8198 0.0000 0.5672
Ga ×4 at 0.9263 0.5000 0.5727
Ga ×4 at 0.0600 0.5000 0.2040
Ga ×4 at 0.3998 0.0000 0.9728
Ga ×4 at 0.1208 0.5000 0.6821
Co ×4 at 0.6260 0.5000 0.1868
Co ×4 at 0.8744 0.0000 0.4368
Co ×4 at 0.7831 0.5000 0.3891
Volume 208.3 Å³ per formula unit, formation energy -425 kJ/mol

---

NdCo4Ga
Space group P-6m2 (No. 187), 6 atoms in the conventional cell
Cell: a = 5.109 Å, c = 3.900 Å
Nd ×1 at 0.6667 0.3333 0.0000
Ga ×1 at 0.0000 0.0000 0.0000
Co ×1 at 0.3333 0.6667 0.0000
Co ×3 at 0.1700 0.3400 0.5000
Volume 88.2 Å³ per formula unit, formation energy -124 kJ/mol

---

NdCo9Ga4
Space group I4/mcm (No. 140), 56 atoms in the conventional cell
Cell: a = 7.956 Å, c = 11.720 Å
Nd ×4 at 0.0000 0.0000 0.2500
Ga ×16 at 0.6810 0.1810 0.3729
Co ×16 at 0.1990 0.0617 0.5000
Co ×16 at 0.1125 0.6125 0.3252
Co ×4 at 0.5000 0.0000 0.5000
Volume 185.5 Å³ per formula unit, formation energy -360 kJ/mol

---

NdCo4Ga
Space group P6/mmm (No. 191), 18 atoms in the conventional cell
Cell: a = 8.692 Å, c = 4.023 Å
Nd ×2 at 0.6667 0.3333 0.0000
Nd ×1 at 0.0000 0.0000 0.0000
Ga ×3 at 0.0000 0.5000 0.5000
Co ×6 at 0.3254 0.1627 0.5000
Co ×6 at 0.0000 0.6785 0.0000
Volume 87.7 Å³ per formula unit, formation energy -138 kJ/mol